## Relaxed crystal structures (calculated, from a machine-learned potential, ±1.2 kcal/mol per atom)

### ZnCeB5O10
Space group P2_1/c (No. 14), 68 atoms in the conventional cell
Cell: a = 8.696 Å, b = 7.584 Å, c = 12.527 Å, β = 131.08 °
Ce ×4 at 0.0532 0.6842 0.7352; neighbours 10 O at 2.34–2.89 Å
Zn ×4 at 0.4863 0.4120 0.8776; neighbours 6 O at 2.04–2.34 Å
B ×4 at 0.8439 0.5954 0.9951; neighbours 3 O at 1.34–1.38 Å
B ×4 at 0.0938 0.1729 0.1097; neighbours 4 O at 1.45–1.48 Å
B ×4 at 0.7299 0.0336 0.9475; neighbours 4 O at 1.45–1.50 Å
B ×4 at 0.3528 0.4187 0.2658; neighbours 4 O at 1.46–1.49 Å
B ×4 at 0.5134 0.3139 0.5849; neighbours 3 O at 1.36 Å
O ×4 at 0.8809 0.9583 0.6121; neighbours 1 B at 1.34 Å, 2 Ce at 2.34–2.43 Å
O ×4 at 0.2291 0.0228 0.1449; neighbours 2 B at 1.48 Å, 1 Zn at 2.27 Å, 1 Ce at 2.89 Å
O ×4 at 0.7895 0.7826 0.2613; neighbours 2 B at 1.47 Å, 1 Zn at 2.34 Å, 1 Ce at 2.53 Å
O ×4 at 0.6803 0.5360 0.8635; neighbours 2 B at 1.37–1.49 Å, 1 Zn at 2.04 Å
O ×4 at 0.5653 0.3484 0.0688; neighbours 1 B at 1.37 Å, 2 Zn at 2.07–2.09 Å, 1 Ce at 2.53 Å
O ×4 at 0.9133 0.1073 0.0853; neighbours 2 B at 1.47 Å, 2 Ce at 2.60–2.63 Å
O ×4 at 0.9719 0.7782 0.5109; neighbours 2 B at 1.38–1.45 Å, 1 Ce at 2.51 Å
O ×4 at 0.3237 0.9175 0.8123; neighbours 2 B at 1.37–1.46 Å, 1 Ce at 2.57 Å
O ×4 at 0.5573 0.1533 0.8716; neighbours 2 B at 1.45 Å, 1 Zn at 2.07 Å
O ×4 at 0.3190 0.3730 0.5095; neighbours 2 B at 1.36–1.50 Å, 1 Ce at 2.65 Å
Volume 155.7 Å³ per formula unit, formation energy −1125 kcal/mol

### Ce2Pd6B
Space group P4/mmm (No. 123), 9 atoms in the conventional cell
Cell: a = 4.314 Å, c = 8.149 Å
Ce ×2 at 0.0000 0.0000 0.7438; neighbours 12 Pd at 2.93–3.05 Å, 6 Ce at 3.97–4.31 Å
B ×1 at 0.5000 0.5000 0.0000; neighbours 6 Pd at 2.14–2.16 Å
Pd ×2 at 0.5000 0.5000 0.7374; neighbours 1 B at 2.14 Å, 8 Pd at 2.90–3.04 Å, 4 Ce at 3.05 Å
Pd ×2 at 0.5000 0.0000 0.0000; neighbours 2 B at 2.16 Å, 4 Ce at 3.00 Å, 8 Pd at 3.04 Å
Pd ×2 at 0.5000 0.0000 0.5000; neighbours 8 Pd at 2.90–3.05 Å, 4 Ce at 2.93 Å
Volume 151.6 Å³ per formula unit, formation energy −154 kcal/mol

### CePt2B
Space group P6_222 (No. 180), 12 atoms in the conventional cell
Cell: a = 5.457 Å, c = 7.825 Å
Ce ×3 at 0.5000 0.0000 0.0000; neighbours 4 B at 3.02 Å, 10 Pt at 3.08–3.31 Å, 4 Ce at 3.77 Å
B ×3 at 0.5000 0.5000 0.8333; neighbours 4 Pt at 2.11 Å, 4 Ce at 3.02 Å
Pt ×6 at 0.1502 0.8498 0.3333; neighbours 2 B at 2.11 Å, 5 Pt at 2.84–3.32 Å, 5 Ce at 3.08–3.31 Å
Volume 67.3 Å³ per formula unit, formation energy −84 kcal/mol

### CePt3B
Space group P4mm (No. 99), 5 atoms in the conventional cell
Cell: a = 3.978 Å, c = 5.085 Å
Ce ×1 at 0.0000 0.0000 0.9903; neighbours 12 Pt at 2.89–3.32 Å, 4 B at 3.16 Å, 6 Ce at 3.98–5.08 Å
B ×1 at 0.5000 0.5000 0.7069; neighbours 5 Pt at 2.10–2.22 Å, 4 Ce at 3.16 Å
Pt ×2 at 0.0000 0.5000 0.5120; neighbours 2 B at 2.22 Å, 6 Pt at 2.81 Å, 4 Ce at 3.14–3.32 Å
Pt ×1 at 0.5000 0.5000 0.1206; neighbours 1 B at 2.10 Å, 4 Pt at 2.81 Å, 4 Ce at 2.89 Å
Volume 80.5 Å³ per formula unit, formation energy −100 kcal/mol

### CeRh4B4
Space group P4_2/nmc (No. 137), 18 atoms in the conventional cell, origin choice 2
Cell: a = 5.321 Å, c = 7.466 Å
Ce ×2 at 0.2500 0.7500 0.7500; neighbours 12 Rh at 2.97–3.16 Å, 12 B at 3.03–3.14 Å
B ×8 at 0.0812 0.2500 0.9012; neighbours 1 B at 1.80 Å, 5 Rh at 2.21–2.24 Å, 3 Ce at 3.03–3.14 Å
Rh ×8 at 0.5003 0.2500 0.6061; neighbours 5 B at 2.21–2.24 Å, 6 Rh at 2.66–3.10 Å, 3 Ce at 2.97–3.16 Å
Volume 105.7 Å³ per formula unit, formation energy −119 kcal/mol

### Ce2Rh9B6
Space group P6/mmm (No. 191), 17 atoms in the conventional cell
Cell: a = 5.597 Å, c = 8.499 Å
Ce ×2 at 0.0000 0.0000 0.7084; neighbours 12 Rh at 3.00–3.31 Å, 6 B at 3.25 Å, 2 Ce at 3.54–4.96 Å
B ×2 at 0.6667 0.3333 0.0000; neighbours 6 Rh at 2.13 Å
B ×4 at 0.6667 0.3333 0.6670; neighbours 6 Rh at 2.15–2.17 Å, 3 Ce at 3.25 Å
Rh ×6 at 0.5000 0.5000 0.8368; neighbours 4 B at 2.13–2.17 Å, 6 Rh at 2.77–2.86 Å, 2 Ce at 3.00 Å
Rh ×3 at 0.5000 0.5000 0.5000; neighbours 4 B at 2.15 Å, 6 Rh at 2.80–2.86 Å, 4 Ce at 3.31 Å
Volume 230.6 Å³ per formula unit, formation energy −247 kcal/mol